# Relaxed crystal structure (calculated, from a machine-learned potential, ±0.7 kcal/mol per atom)

### Li6CoMn3O10
Space group P1 (No. 1), 20 atoms in the conventional cell
Cell: a = 2.849 Å, b = 4.976 Å, c = 11.793 Å, α = 95.31 °, β = 95.73 °, γ = 90.45 °
Li ×1 at 0.8966 0.3031 0.7983; neighbours 6 O at 2.06–2.24 Å
Li ×1 at 0.2742 0.0959 0.5994; neighbours 6 O at 2.02–2.15 Å
Li ×1 at 0.6874 0.9068 0.3947; neighbours 6 O at 1.96–2.22 Å
Li ×1 at 0.1088 0.7005 0.2017; neighbours 6 O at 2.13–2.18 Å
Li ×1 at 0.5233 0.4940 0.0052; neighbours 6 O at 1.98–2.16 Å
Li ×1 at 0.6089 0.2001 0.2017; neighbours 6 O at 2.03–2.06 Å
Mn ×1 at 0.0273 0.0088 0.0079; neighbours 6 O at 1.77–2.04 Å
Mn ×1 at 0.1917 0.3921 0.3950; neighbours 6 O at 1.78–2.00 Å
Mn ×1 at 0.3995 0.7961 0.7981; neighbours 6 O at 1.88–2.13 Å
Co ×1 at 0.7771 0.6021 0.5977; neighbours 6 O at 1.91–1.95 Å
O ×1 at 0.4819 0.1235 0.9068; neighbours 3 Mn at 1.96–1.98 Å, 3 Li at 2.08–2.24 Å
O ×1 at 0.8018 0.9346 0.6974; neighbours 2 Mn at 1.90–2.13 Å, 1 Co at 1.93 Å, 3 Li at 2.02–2.09 Å
O ×1 at 0.2412 0.7222 0.5069; neighbours 2 Co at 1.91 Å, 1 Mn at 2.00 Å, 3 Li at 2.06–2.22 Å
O ×1 at 0.6591 0.5384 0.3128; neighbours 2 Mn at 1.90 Å, 4 Li at 1.99–2.15 Å
O ×1 at 0.0616 0.3231 0.0917; neighbours 1 Mn at 1.77 Å, 5 Li at 1.98–2.18 Å
O ×1 at 0.3164 0.4717 0.6905; neighbours 2 Co at 1.94 Å, 1 Mn at 1.96 Å, 3 Li at 2.06–2.20 Å
O ×1 at 0.7325 0.2815 0.4950; neighbours 1 Co at 1.91 Å, 2 Mn at 1.96 Å, 3 Li at 2.11–2.15 Å
O ×1 at 0.1541 0.0755 0.3114; neighbours 1 Mn at 1.78 Å, 5 Li at 1.96–2.17 Å
O ×1 at 0.5600 0.8640 0.0900; neighbours 2 Mn at 1.90 Å, 4 Li at 2.01–2.16 Å
O ×1 at 0.9966 0.6660 0.8979; neighbours 3 Mn at 1.88–2.11 Å, 3 Li at 2.06–2.16 Å
Volume 165.6 Å³ per formula unit, formation energy -956 kcal/mol